# Relaxed crystal structures (computed, ±0.03 eV per atom)

Li3Fe8B8O24
Space group P1 (No. 1), 43 atoms in the conventional cell
Cell: a = 5.181 Å, b = 8.949 Å, c = 9.902 Å, α = 90.98 °, β = 90.36 °, γ = 90.33 °
Li ×1 at 0.3442 0.9861 0.1685; neighbours 4 O at 1.85–2.06 Å
Li ×1 at 0.8368 0.4890 0.1475; neighbours 4 O at 1.88–2.07 Å
Li ×1 at 0.3550 0.0091 0.6643; neighbours 4 O at 1.88–2.19 Å
Fe ×1 at 0.1551 0.8316 0.8783; neighbours 5 O at 1.89–2.09 Å
Fe ×1 at 0.8414 0.8353 0.6277; neighbours 5 O at 1.93–2.08 Å
Fe ×1 at 0.3305 0.6523 0.1213; neighbours 5 O at 1.93–2.14 Å
Fe ×1 at 0.6534 0.6697 0.3740; neighbours 5 O at 1.87–2.10 Å
Fe ×1 at 0.3385 0.3467 0.6343; neighbours 5 O at 1.83–2.03 Å
Fe ×1 at 0.1498 0.1707 0.3816; neighbours 5 O at 1.87–2.10 Å
Fe ×1 at 0.6693 0.3361 0.8819; neighbours 5 O at 1.84–2.08 Å
Fe ×1 at 0.8377 0.1527 0.1296; neighbours 5 O at 1.92–2.17 Å
B ×1 at 0.1615 0.8326 0.3727; neighbours 3 O at 1.36–1.37 Å
B ×1 at 0.3369 0.6722 0.6267; neighbours 3 O at 1.35–1.40 Å
B ×1 at 0.8313 0.8304 0.1259; neighbours 3 O at 1.35–1.40 Å
B ×1 at 0.6651 0.6662 0.8806; neighbours 3 O at 1.35–1.38 Å
B ×1 at 0.3310 0.3259 0.1297; neighbours 3 O at 1.34–1.40 Å
B ×1 at 0.6539 0.3329 0.3761; neighbours 3 O at 1.34–1.39 Å
B ×1 at 0.1661 0.1705 0.8729; neighbours 3 O at 1.35–1.39 Å
B ×1 at 0.8298 0.1696 0.6319; neighbours 3 O at 1.34–1.41 Å
O ×1 at 0.2595 0.9733 0.3630; neighbours 1 B at 1.36 Å, 1 Fe at 1.87 Å, 1 Li at 1.98 Å
O ×1 at 0.0881 0.8346 0.0820; neighbours 1 B at 1.40 Å, 2 Fe at 2.05–2.10 Å, 1 Li at 2.06 Å
O ×1 at 0.6888 0.9560 0.1294; neighbours 1 B at 1.35 Å, 1 Li at 1.85 Å, 1 Fe at 1.92 Å
O ×1 at 0.2216 0.8052 0.6708; neighbours 1 B at 1.40 Å, 1 Li at 1.95 Å, 2 Fe at 2.03–2.09 Å
O ×1 at 0.3046 0.7138 0.3259; neighbours 1 B at 1.37 Å, 2 Fe at 1.91–2.10 Å
O ×1 at 0.8048 0.7851 0.8305; neighbours 1 B at 1.38 Å, 2 Fe at 1.91–2.08 Å
O ×1 at 0.9210 0.8089 0.4249; neighbours 1 B at 1.37 Å, 2 Fe at 1.92–2.06 Å
O ×1 at 0.4145 0.6898 0.9207; neighbours 1 B at 1.38 Å, 2 Fe at 1.90–2.07 Å
O ×1 at 0.2189 0.5391 0.6409; neighbours 1 B at 1.35 Å, 1 Fe at 1.83 Å
O ×1 at 0.5779 0.6838 0.5697; neighbours 1 B at 1.38 Å, 2 Fe at 1.98 Å
O ×1 at 0.7278 0.6955 0.1672; neighbours 1 B at 1.39 Å, 1 Li at 1.94 Å, 2 Fe at 2.10–2.14 Å
O ×1 at 0.1923 0.4521 0.1295; neighbours 1 B at 1.34 Å, 1 Li at 1.88 Å, 1 Fe at 1.93 Å
O ×1 at 0.7771 0.5315 0.8956; neighbours 1 B at 1.35 Å, 1 Fe at 1.84 Å
O ×1 at 0.3097 0.2937 0.8322; neighbours 1 B at 1.39 Å, 2 Fe at 1.96–2.03 Å
O ×1 at 0.4159 0.3115 0.4376; neighbours 1 B at 1.39 Å, 2 Fe at 1.93–2.01 Å
O ×1 at 0.7391 0.4696 0.3431; neighbours 1 B at 1.34 Å, 1 Fe at 1.87 Å, 1 Li at 2.01 Å
O ×1 at 0.5844 0.3210 0.0836; neighbours 1 B at 1.39 Å, 2 Fe at 2.05 Å, 1 Li at 2.07 Å
O ×1 at 0.0897 0.1797 0.5906; neighbours 1 B at 1.41 Å, 2 Fe at 2.01–2.10 Å, 1 Li at 2.19 Å
O ×1 at 0.2244 0.1932 0.1785; neighbours 1 B at 1.40 Å, 1 Li at 1.96 Å, 2 Fe at 2.06–2.09 Å
O ×1 at 0.7078 0.2999 0.6750; neighbours 1 B at 1.39 Å, 2 Fe at 2.00–2.08 Å
O ×1 at 0.7977 0.2087 0.3422; neighbours 1 B at 1.38 Å, 2 Fe at 1.90–2.17 Å
O ×1 at 0.2635 0.0317 0.8547; neighbours 1 B at 1.35 Å, 1 Fe at 1.89 Å, 1 Li at 1.95 Å
O ×1 at 0.9265 0.1928 0.9271; neighbours 1 B at 1.37 Å, 2 Fe at 1.91–2.10 Å
O ×1 at 0.7081 0.0365 0.6311; neighbours 1 B at 1.34 Å, 1 Li at 1.88 Å, 1 Fe at 1.93 Å
Volume 458.9 Å³ per formula unit, formation energy -93.09 eV per formula unit

LiFe2B2O6
Space group P1 (No. 1), 44 atoms in the conventional cell
Cell: a = 5.167 Å, b = 5.168 Å, c = 19.565 Å, α = 90.10 °, β = 90.83 °, γ = 119.47 °
Li ×1 at 0.3191 0.3488 0.9225; neighbours 4 O at 1.87–2.05 Å
Li ×1 at 0.3539 0.3269 0.1730; neighbours 4 O at 1.86–2.05 Å
Li ×1 at 0.6521 0.6571 0.7975; neighbours 4 O at 1.93–2.12 Å
Li ×1 at 0.6641 0.6544 0.5441; neighbours 4 O at 1.87–2.03 Å
Fe ×1 at 0.3146 0.0001 0.8089; neighbours 5 O at 1.95–2.19 Å
Fe ×1 at 0.3335 0.0090 0.3103; neighbours 5 O at 1.85–2.07 Å
Fe ×1 at 0.9836 0.6787 0.9369; neighbours 5 O at 1.93–2.20 Å
Fe ×1 at 0.0067 0.6743 0.4332; neighbours 5 O at 1.88–2.10 Å
Fe ×1 at 0.0222 0.3211 0.5611; neighbours 5 O at 1.93–2.12 Å
Fe ×1 at 0.9813 0.3187 0.0613; neighbours 5 O at 1.87–2.08 Å
Fe ×1 at 0.6680 0.0049 0.6826; neighbours 5 O at 1.88–2.09 Å
Fe ×1 at 0.6842 0.9843 0.1874; neighbours 5 O at 1.92–2.14 Å
B ×1 at 0.6520 0.0009 0.9354; neighbours 3 O at 1.36–1.40 Å
B ×1 at 0.6696 0.0050 0.4361; neighbours 3 O at 1.36–1.39 Å
B ×1 at 0.9898 0.3360 0.8106; neighbours 3 O at 1.37–1.39 Å
B ×1 at 0.0036 0.3430 0.3110; neighbours 3 O at 1.35–1.40 Å
B ×1 at 0.9947 0.6636 0.6859; neighbours 3 O at 1.36–1.38 Å
B ×1 at 0.0040 0.6565 0.1863; neighbours 3 O at 1.34–1.40 Å
B ×1 at 0.3472 0.9965 0.5597; neighbours 3 O at 1.35–1.40 Å
B ×1 at 0.3236 0.9865 0.0636; neighbours 3 O at 1.36–1.38 Å
O ×1 at 0.7371 0.0789 0.7882; neighbours 1 B at 1.39 Å, 1 Li at 2.01 Å, 2 Fe at 2.06–2.09 Å
O ×1 at 0.7318 0.1104 0.2906; neighbours 1 B at 1.38 Å, 2 Fe at 1.90–2.10 Å
O ×1 at 0.9164 0.2533 0.9568; neighbours 1 B at 1.40 Å, 1 Li at 2.01 Å, 2 Fe at 2.07–2.09 Å
O ×1 at 0.4052 0.0276 0.9191; neighbours 1 B at 1.38 Å, 1 Li at 1.92 Å, 2 Fe at 2.07–2.19 Å
O ×1 at 0.9027 0.2773 0.4557; neighbours 1 B at 1.38 Å, 2 Fe at 1.90–2.12 Å
O ×1 at 0.4067 0.9909 0.4138; neighbours 1 B at 1.39 Å, 2 Fe at 1.95–2.07 Å
O ×1 at 0.9688 0.5850 0.8269; neighbours 1 B at 1.38 Å, 1 Li at 1.93 Å, 2 Fe at 2.04–2.20 Å
O ×1 at 0.3649 0.2651 0.5608; neighbours 1 B at 1.35 Å, 1 Li at 1.87 Å, 1 Fe at 1.93 Å
O ×1 at 0.0143 0.6069 0.3320; neighbours 1 B at 1.40 Å, 2 Fe at 1.97–2.01 Å
O ×1 at 0.2880 0.2281 0.0716; neighbours 1 B at 1.36 Å, 1 Fe at 1.87 Å, 1 Li at 2.03 Å
O ×1 at 0.2562 0.3430 0.8185; neighbours 1 B at 1.37 Å, 2 Li at 1.94–2.05 Å, 1 Fe at 1.95 Å
O ×1 at 0.2515 0.3191 0.3088; neighbours 1 B at 1.35 Å, 1 Fe at 1.85 Å
O ×1 at 0.7451 0.6878 0.6917; neighbours 1 B at 1.36 Å, 1 Fe at 1.88 Å, 1 Li at 2.12 Å
O ×1 at 0.7374 0.6427 0.1858; neighbours 1 B at 1.34 Å, 1 Li at 1.86 Å, 1 Fe at 1.92 Å
O ×1 at 0.6420 0.7348 0.9291; neighbours 1 B at 1.36 Å, 1 Li at 1.87 Å, 1 Fe at 1.93 Å
O ×1 at 0.9754 0.3999 0.6649; neighbours 1 B at 1.38 Å, 2 Fe at 1.91–2.11 Å
O ×1 at 0.6931 0.7558 0.4431; neighbours 1 B at 1.36 Å, 1 Fe at 1.88 Å, 1 Li at 2.03 Å
O ×1 at 0.0298 0.4119 0.1658; neighbours 1 B at 1.39 Å, 1 Li at 1.93 Å, 2 Fe at 2.08 Å
O ×1 at 0.5921 0.9643 0.5795; neighbours 1 B at 1.40 Å, 1 Li at 1.94 Å, 2 Fe at 2.04–2.11 Å
O ×1 at 0.5931 0.0077 0.0810; neighbours 1 B at 1.38 Å, 2 Fe at 1.90–2.14 Å
O ×1 at 0.0893 0.7409 0.5388; neighbours 1 B at 1.39 Å, 1 Li at 2.02 Å, 2 Fe at 2.07–2.10 Å
O ×1 at 0.0936 0.7199 0.0403; neighbours 1 B at 1.37 Å, 2 Fe at 1.91–2.07 Å
O ×1 at 0.2688 0.8999 0.7036; neighbours 1 B at 1.38 Å, 2 Fe at 1.91–2.10 Å
O ×1 at 0.2618 0.9152 0.2071; neighbours 1 B at 1.40 Å, 1 Li at 2.05 Å, 2 Fe at 2.06 Å
Volume 113.7 Å³ per formula unit, formation energy -24.03 eV per formula unit